## Crystal structures (computed, ±0.05 eV per atom)

### TmWTc2
Space group Fm-3m (No. 225), 16 atoms in the conventional cell
Cell: a = 6.406 Å
Tm ×4 at 0.5000 0.0000 0.0000; neighbours 8 Tc at 2.77 Å, 6 W at 3.20 Å, 12 Tm at 4.53 Å
Tc ×8 at 0.7500 0.2500 0.7500; neighbours 4 W at 2.77 Å, 4 Tm at 2.77 Å, 6 Tc at 3.20 Å
W ×4 at 0.0000 0.5000 0.5000; neighbours 8 Tc at 2.77 Å, 6 Tm at 3.20 Å
Volume 65.7 Å³ per formula unit, formation energy -0.14 eV per formula unit

### Mn2Sb
Space group F-43m (No. 216), 12 atoms in the conventional cell
Cell: a = 6.039 Å
Mn ×4 at 0.7500 0.7500 0.7500; neighbours 4 Mn at 2.61 Å, 4 Sb at 2.61 Å
Mn ×4 at 0.0000 0.0000 0.0000; neighbours 4 Mn at 2.61 Å, 6 Sb at 3.02 Å
Sb ×4 at 0.5000 0.5000 0.5000; neighbours 10 Mn at 2.61–3.02 Å
Volume 55.1 Å³ per formula unit, formation energy -0.01 eV per formula unit

### SrPr2Se4
Space group I-42d (No. 122), 28 atoms in the conventional cell
Cell: a = 8.960 Å, c = 8.942 Å
Sr ×4 at 0.0000 0.5000 0.7500; neighbours 8 Se at 3.05–3.23 Å
Pr ×8 at 0.3728 0.7500 0.6250; neighbours 8 Se at 2.96–3.19 Å
Se ×16 at 0.6730 0.5761 0.6927; neighbours 4 Pr at 2.96–3.19 Å, 2 Sr at 3.05–3.23 Å
Volume 179.5 Å³ per formula unit, formation energy -15.90 eV per formula unit

### Na4RuN6O13
Space group C2/c (No. 15), 96 atoms in the conventional cell
Cell: a = 7.905 Å, b = 12.435 Å, c = 12.193 Å, β = 92.22 °
Na ×8 at 0.2657 0.0776 0.3128; neighbours 6 O at 2.29–2.47 Å
Na ×8 at 0.6599 0.8673 0.3773; neighbours 7 O at 2.33–2.54 Å
Ru ×4 at 0.2500 0.2500 0.0000; neighbours 6 N at 2.04–2.07 Å
N ×8 at 0.7325 0.8073 0.1570; neighbours 2 O at 1.24–1.26 Å, 1 Ru at 2.05 Å
N ×8 at 0.3864 0.1239 0.0643; neighbours 2 O at 1.24 Å, 1 Ru at 2.04 Å
N ×8 at 0.4759 0.3311 0.9839; neighbours 2 O at 1.23–1.26 Å, 1 Ru at 2.07 Å
O ×8 at 0.4597 0.3868 0.4420; neighbours 1 N at 1.23 Å, 1 Na at 2.48 Å
O ×8 at 0.2969 0.2608 0.2382; neighbours 1 N at 1.24 Å, 2 Na at 2.44–2.47 Å
O ×8 at 0.5575 0.6812 0.3980; neighbours 1 N at 1.26 Å, 2 Na at 2.36–2.47 Å
O ×8 at 0.4594 0.1153 0.4515; neighbours 1 N at 1.25 Å, 2 Na at 2.29–2.33 Å
O ×4 at 0.5000 0.4986 0.2500; neighbours 2 Na at 2.42 Å
O ×8 at 0.6512 0.8920 0.1750; neighbours 1 N at 1.26 Å, 3 Na at 2.40–2.54 Å
O ×8 at 0.3219 0.0566 0.1255; neighbours 1 N at 1.24 Å, 2 Na at 2.36 Å
Volume 299.4 Å³ per formula unit, formation energy -16.07 eV per formula unit

### NaLiMg14
Space group Amm2 (No. 38), 32 atoms in the conventional cell
Cell: a = 10.346 Å, b = 6.378 Å, c = 11.144 Å
Na ×2 at 0.5000 0.0000 0.6678; neighbours 2 Li at 3.19 Å, 10 Mg at 3.21 Å
Li ×2 at 0.5000 0.5000 0.6665; neighbours 10 Mg at 3.13–3.23 Å, 2 Na at 3.19 Å
Mg ×2 at 0.0000 0.5000 0.6674; neighbours 12 Mg at 3.15–3.22 Å
Mg ×2 at 0.0000 0.0000 0.6666; neighbours 12 Mg at 3.16–3.21 Å
Mg ×4 at 0.5000 0.7480 0.4182; neighbours 8 Mg at 3.16–3.22 Å, 2 Li at 3.19–3.23 Å, 2 Na at 3.21 Å
Mg ×4 at 0.0000 0.7511 0.4167; neighbours 12 Mg at 3.15–3.22 Å
Mg ×8 at 0.2470 0.7473 0.5824; neighbours 10 Mg at 3.15–3.23 Å, 1 Li at 3.20 Å, 1 Na at 3.22 Å
Mg ×4 at 0.2547 0.0000 0.3316; neighbours 1 Li at 3.13 Å, 11 Mg at 3.16–3.23 Å
Mg ×4 at 0.2467 0.5000 0.3339; neighbours 11 Mg at 3.15–3.23 Å, 1 Na at 3.21 Å
Volume 367.7 Å³ per formula unit, formation energy 0.29 eV per formula unit

### Sb8Cl2O11
Space group P-1 (No. 2), 21 atoms in the conventional cell
Cell: a = 4.145 Å, b = 8.781 Å, c = 11.215 Å, α = 81.99 °, β = 86.35 °, γ = 79.02 °
Sb ×2 at 0.6715 0.5219 0.8578; neighbours 4 O at 1.96–2.22 Å
Sb ×2 at 0.2876 0.0463 0.6840; neighbours 2 O at 1.94–1.96 Å, 1 Cl at 2.53 Å
Sb ×2 at 0.8642 0.8530 0.9373; neighbours 3 O at 1.95–1.98 Å
Sb ×2 at 0.2376 0.4505 0.6441; neighbours 4 O at 1.97–2.20 Å
Cl ×2 at 0.9102 0.1907 0.5205; neighbours 1 Sb at 2.53 Å
O ×2 at 0.7239 0.4863 0.6884; neighbours 3 Sb at 1.96–2.20 Å
O ×2 at 0.1841 0.5460 0.8002; neighbours 3 Sb at 2.03–2.22 Å
O ×2 at 0.9176 0.0009 0.7926; neighbours 2 Sb at 1.96 Å
O ×2 at 0.5739 0.7515 0.8537; neighbours 2 Sb at 1.97 Å
O ×1 at 0.5000 0.0000 0.0000; neighbours 2 Sb at 1.95 Å
O ×2 at 0.2907 0.2438 0.7421; neighbours 2 Sb at 1.94–1.97 Å
Volume 396.5 Å³ per formula unit, formation energy -28.56 eV per formula unit

### Na3NiO2
Space group Pnma (No. 62), 24 atoms in the conventional cell
Cell: a = 10.692 Å, b = 6.202 Å, c = 5.486 Å
Na ×4 at 0.9172 0.2500 0.7206; neighbours 2 O at 2.26–2.35 Å
Na ×8 at 0.8566 0.5021 0.1274; neighbours 4 O at 2.32–2.44 Å
Ni ×4 at 0.8836 0.7500 0.6419; neighbours 2 O at 1.76–1.77 Å
O ×4 at 0.9822 0.7500 0.8987; neighbours 1 Ni at 1.76 Å, 5 Na at 2.33–2.40 Å
O ×4 at 0.7734 0.7500 0.4000; neighbours 1 Ni at 1.77 Å, 5 Na at 2.26–2.44 Å
Volume 90.9 Å³ per formula unit, formation energy -7.59 eV per formula unit

### Li7V3P8O29
Space group C2 (No. 5), 188 atoms in the conventional cell
Cell: a = 16.696 Å, b = 9.648 Å, c = 13.660 Å, β = 90.20 °
Li ×4 at 0.5436 0.2317 0.1915; neighbours 4 O at 1.91–2.25 Å
Li ×4 at 0.6162 0.2915 0.6883; neighbours 4 O at 1.88–2.04 Å
Li ×4 at 0.5575 0.7935 0.6960; neighbours 5 O at 1.93–2.29 Å
Li ×4 at 0.6640 0.0005 0.3674; neighbours 4 O at 1.85–2.08 Å
Li ×4 at 0.6090 0.6986 0.1909; neighbours 4 O at 1.90–2.20 Å
Li ×4 at 0.8384 0.0738 0.1903; neighbours 4 O at 1.93–2.15 Å
Li ×4 at 0.8403 0.9298 0.6865; neighbours 4 O at 1.90–2.09 Å
V ×4 at 0.7160 0.7180 0.0051; neighbours 6 O at 1.80–2.00 Å
V ×4 at 0.2849 0.2843 0.4992; neighbours 6 O at 1.95–2.04 Å
V ×2 at 0.5000 0.0656 0.0000; neighbours 6 O at 1.86–2.01 Å
V ×2 at 0.5000 0.9264 0.5000; neighbours 6 O at 1.81–1.99 Å
P ×4 at 0.5425 0.2218 0.4050; neighbours 4 O at 1.49–1.59 Å
P ×4 at 0.6154 0.2996 0.9074; neighbours 4 O at 1.48–1.58 Å
P ×4 at 0.5455 0.7758 0.9091; neighbours 4 O at 1.48–1.59 Å
P ×4 at 0.6658 0.0026 0.1234; neighbours 4 O at 1.49–1.58 Å
P ×4 at 0.6648 0.9942 0.6265; neighbours 4 O at 1.48–1.60 Å
P ×4 at 0.6150 0.7073 0.4044; neighbours 4 O at 1.49–1.59 Å
P ×4 at 0.1620 0.0733 0.5920; neighbours 4 O at 1.49–1.59 Å
P ×4 at 0.1621 0.9276 0.0931; neighbours 4 O at 1.49–1.60 Å
O ×4 at 0.5055 0.2571 0.6837; neighbours 1 P at 1.49 Å, 2 Li at 1.88–1.91 Å
O ×4 at 0.5415 0.2093 0.9061; neighbours 1 P at 1.51 Å, 1 Li at 1.96 Å, 1 V at 2.01 Å
O ×4 at 0.6233 0.3723 0.1828; neighbours 1 P at 1.49 Å, 2 Li at 1.91–1.96 Å
O ×4 at 0.6238 0.2909 0.4042; neighbours 1 P at 1.51 Å, 1 Li at 1.92 Å, 1 V at 2.01 Å
O ×4 at 0.5527 0.0652 0.4178; neighbours 1 P at 1.53 Å, 1 V at 1.96 Å, 1 Li at 2.08 Å
O ×4 at 0.5911 0.0816 0.0798; neighbours 1 P at 1.58 Å, 1 V at 1.87 Å, 1 Li at 2.25 Å
O ×4 at 0.5523 0.9310 0.9262; neighbours 1 P at 1.52 Å, 1 V at 1.86 Å
O ×4 at 0.4979 0.7406 0.1824; neighbours 1 P at 1.48 Å, 2 Li at 1.90–1.97 Å
O ×4 at 0.5362 0.7879 0.4022; neighbours 1 P at 1.53 Å, 1 V at 1.99 Å, 1 Li at 2.06 Å
O ×4 at 0.6646 0.1478 0.5963; neighbours 1 P at 1.54 Å, 1 V at 2.04 Å, 1 Li at 2.04 Å
O ×4 at 0.6914 0.2111 0.9268; neighbours 1 P at 1.55 Å, 1 V at 1.80 Å
O ×4 at 0.5930 0.9214 0.5678; neighbours 1 P at 1.60 Å, 1 V at 1.81 Å, 1 Li at 2.23 Å
O ×4 at 0.6612 0.0075 0.2321; neighbours 1 P at 1.49 Å, 1 Li at 1.85 Å
O ×4 at 0.6469 0.9673 0.7310; neighbours 1 P at 1.48 Å, 1 Li at 2.29 Å
O ×4 at 0.6609 0.8489 0.0878; neighbours 1 P at 1.56 Å, 1 V at 1.93 Å, 1 Li at 2.20 Å
O ×4 at 0.7526 0.1237 0.4276; neighbours 1 P at 1.53 Å, 1 V at 1.95 Å, 1 Li at 2.07 Å
O ×4 at 0.7426 0.0713 0.0852; neighbours 1 P at 1.54 Å, 1 V at 2.00 Å, 1 Li at 2.15 Å
O ×4 at 0.6282 0.7070 0.9134; neighbours 1 P at 1.53 Å, 1 V at 1.93 Å, 1 Li at 1.99 Å
O ×4 at 0.6085 0.6129 0.4998; neighbours 2 P at 1.59 Å
O ×4 at 0.6268 0.6349 0.6820; neighbours 1 P at 1.49 Å, 2 Li at 1.93 Å
O ×4 at 0.1237 0.1165 0.3167; neighbours 1 P at 1.49 Å, 2 Li at 1.90 Å
O ×4 at 0.6849 0.8067 0.4184; neighbours 1 P at 1.52 Å, 1 V at 2.01 Å, 1 Li at 2.02 Å
O ×4 at 0.7430 0.9250 0.5904; neighbours 1 P at 1.55 Å, 1 V at 1.97 Å, 1 Li at 2.09 Å
O ×4 at 0.1659 0.0861 0.0942; neighbours 1 P at 1.53 Å, 1 V at 1.95 Å, 1 Li at 1.96 Å
O ×4 at 0.7569 0.8664 0.9295; neighbours 1 P at 1.51 Å, 1 V at 1.89 Å
O ×4 at 0.1056 0.8952 0.0008; neighbours 2 P at 1.58–1.60 Å
O ×4 at 0.1256 0.8843 0.8176; neighbours 1 P at 1.48 Å, 2 Li at 1.93–1.99 Å
O ×4 at 0.1625 0.9159 0.5936; neighbours 1 P at 1.52 Å, 1 Li at 1.93 Å, 1 V at 2.00 Å
O ×2 at 0.5000 0.2807 0.5000; neighbours 2 P at 1.59 Å
O ×2 at 0.5000 0.7093 0.0000; neighbours 2 P at 1.59 Å
Volume 550.1 Å³ per formula unit, formation energy -121.18 eV per formula unit


## Crystal structures (±0.03 eV/atom)

### Pb4SBr6
Space group Cm (No. 8), 22 atoms in the conventional cell
Cell: a = 18.326 Å, b = 4.225 Å, c = 9.778 Å, β = 119.83 °
Pb ×2 at 0.5038 0.5000 0.9867; neighbours 1 S at 2.66 Å, 6 Br at 2.98–3.68 Å
Pb ×2 at 0.7552 0.0000 0.5454; neighbours 7 Br at 3.00–3.29 Å, 1 S at 3.52 Å
Pb ×2 at 0.4950 0.0000 0.5408; neighbours 2 S at 2.71 Å, 6 Br at 3.02–3.72 Å
Pb ×2 at 0.2637 0.0000 0.0320; neighbours 8 Br at 2.96–3.41 Å
S ×2 at 0.4738 0.5000 0.6912; neighbours 4 Pb at 2.66–3.52 Å
Br ×2 at 0.1350 0.5000 0.0881; neighbours 4 Pb at 2.98–3.41 Å
Br ×2 at 0.8588 0.5000 0.8366; neighbours 5 Pb at 3.13–3.29 Å
Br ×2 at 0.3926 0.5000 0.1871; neighbours 5 Pb at 2.96–3.67 Å
Br ×2 at 0.6209 0.5000 0.4203; neighbours 5 Pb at 3.00–3.72 Å
Br ×2 at 0.6825 0.0000 0.7724; neighbours 4 Pb at 3.03–3.11 Å
Br ×2 at 0.3055 0.0000 0.3810; neighbours 4 Pb at 3.02–3.10 Å
Volume 328.4 Å³ per formula unit, formation energy -0.819 eV/atom

---

### CaLaCrSnO6
Space group F-43m (No. 216), 40 atoms in the conventional cell
Cell: a = 7.987 Å
Ca ×4 at 0.0000 0.0000 0.5000; neighbours 6 O at 2.16 Å
La ×4 at 0.2500 0.2500 0.2500; neighbours 12 O at 2.83 Å
Cr ×4 at 0.0000 0.5000 0.5000; neighbours 6 O at 1.84 Å
Sn ×4 at 0.7500 0.7500 0.7500; neighbours 12 O at 2.83 Å
O ×24 at 0.0000 0.5000 0.2701; neighbours 1 Cr at 1.84 Å, 1 Ca at 2.16 Å, 2 Sn at 2.83 Å, 2 La at 2.83 Å
Volume 127.4 Å³ per formula unit, formation energy -2.291 eV/atom